# Relaxed crystal structure (calculated, machine-learned potential, ±0.05 eV per atom)

TaCoB
Space group Pmmn (No. 59), 30 atoms in the conventional cell, origin choice 2
Cell: a = 3.286 Å, b = 16.908 Å, c = 5.852 Å
Ta ×4 at 0.7500 0.0712 0.0292; neighbours 5 B at 2.40–2.45 Å, 5 Co at 2.65–2.77 Å, 7 Ta at 2.94–3.29 Å
Ta ×4 at 0.7500 0.1252 0.5246; neighbours 5 B at 2.41–2.44 Å, 7 Co at 2.57–2.68 Å, 7 Ta at 3.04–4.22 Å
Ta ×2 at 0.7500 0.2500 0.1455; neighbours 5 B at 2.41 Å, 6 Co at 2.61–2.66 Å, 8 Ta at 3.06–4.20 Å
Co ×4 at 0.7500 0.9760 0.6434; neighbours 4 B at 2.12–2.26 Å, 4 Co at 2.48–3.29 Å, 6 Ta at 2.57–2.77 Å
Co ×4 at 0.7500 0.8217 0.1465; neighbours 4 B at 2.16–2.29 Å, 4 Co at 2.42–3.29 Å, 6 Ta at 2.65–2.68 Å
Co ×2 at 0.7500 0.7500 0.5076; neighbours 4 B at 2.16–2.28 Å, 4 Co at 2.44–3.29 Å, 6 Ta at 2.61–2.68 Å
B ×4 at 0.7500 0.9512 0.2638; neighbours 4 Co at 2.12–2.29 Å, 5 Ta at 2.40–2.45 Å
B ×4 at 0.7500 0.8506 0.7676; neighbours 3 Co at 2.24–2.28 Å, 6 Ta at 2.41 Å
B ×2 at 0.7500 0.2500 0.7332; neighbours 6 Co at 2.16 Å, 3 Ta at 2.41–2.44 Å
Volume 32.5 Å³ per formula unit, formation energy -1.95 eV per formula unit